# Crystal structures of PmCd3 (computed, ±0.6 kcal/mol)

a) P6_3/mmc, 94.3 Å³ per formula unit, energy above the lowest 0.8 kcal/mol; a = 6.652 Å, c = 4.922 Å
   Pm (0.667, 0.333, 0.250): 12 Cd at 3.18–3.33 Å, 8 Pm at 4.56–4.92 Å
   Cd (0.842, 0.158, 0.750): 8 Cd at 3.06–3.49 Å, 4 Pm at 3.18–3.33 Å
b) Fm-3m, 91.2 Å³ per formula unit, energy above the lowest 0.0 kcal/mol; a = 7.145 Å
   Pm (0.000, 0.000, 0.000): 14 Cd at 3.09–3.57 Å
   Cd (0.750, 0.250, 0.750): 4 Pm at 3.09 Å, 10 Cd at 3.09–3.57 Å
   Cd (0.500, 0.500, 0.500): 8 Cd at 3.09 Å, 6 Pm at 3.57 Å


# Pm2CdA in Fm-3m (No. 225): A = Al, In and Tl (±0.05 eV per atom)

compound  a (Å)  volume per formula unit (Å³)  formation energy from the elements (eV per formula unit)
Pm2CdAl   7.441  103.0                         -1.61
Pm2CdIn   7.576  108.7                         -2.03
Pm2CdTl   7.593  109.4                         -1.90


# Crystal structures of Pm3Cd (±0.6 kcal/mol)

1) I4/mmm, 114.2 Å³ per formula unit, energy above the lowest 2.2 kcal/mol
   Pm: 12 Pm at 3.38–4.79 Å, 4 Cd at 3.46 Å
   Pm: 4 Cd at 3.38 Å, 12 Pm at 3.46–4.79 Å
   Cd: 12 Pm at 3.38–3.46 Å
2) P6_3/mmc, 114.8 Å³ per formula unit, energy above the lowest 0.0 kcal/mol
   Pm: 12 Pm at 3.33–4.80 Å, 4 Cd at 3.36–3.47 Å
   Cd: 12 Pm at 3.36–3.47 Å


# Crystal structures of CePm3

1) P6_3/mmc, 132.4 Å³ per formula unit, relative energy 0.6 kcal/mol
   Ce: 12 Pm at 3.60–3.62 Å, 6 Ce at 5.10 Å
   Pm: 8 Pm at 3.59–3.63 Å, 4 Ce at 3.60–3.62 Å

2) I4/mmm, 130.3 Å³ per formula unit, relative energy 0.0 kcal/mol
   Ce: 12 Pm at 3.58 Å, 4 Ce at 5.07 Å
   Pm: 8 Pm at 3.58 Å, 4 Ce at 3.59 Å
   Pm: 4 Ce at 3.58 Å, 8 Pm at 3.59 Å


# Mixtures of solids and their lowest-energy products at 0 K

3 PmCl3 + 2 Y -> 3 PmCl2 + Y2Cl3
Formation energies (kJ/mol): PmCl3 -970.2; Y 0.0; PmCl2 -703.0; Y2Cl3 -1046.6.
ΔE = 3×(-703.0) + 1×(-1046.6) − 3×(-970.2) − 2×(0.0) ≈ -245 ± 30 kJ/mol

2 TiCl4 + Ga -> GaCl2 + 2 TiCl3
Formation energies (kJ/mol): TiCl4 -827.9358; Ga 0.0000; GaCl2 -360.8793; TiCl3 -722.2467.
ΔE = 1×(-360.8793) + 2×(-722.2467) − 2×(-827.9358) − 1×(0.0000) ≈ -150 ± 20 kJ/mol

CF4 + 2 Pb -> C + 2 PbF2
Formation energies (kJ/mol): CF4 -963; Pb 0; C 0; PbF2 -672.
ΔE = 1×(0) + 2×(-672) − 1×(-963) − 2×(0) = -381 ± 13 kJ/mol


3 PmCl3 + 2 Tb -> 3 PmCl2 + Tb2Cl3   -2.20 ± 0.3 eV
13 IrS2 + 13 FeS -> FeIr3 + 12 FeS2 + 5 Ir2S3   -2.45 ± 0.9 eV
ZnF2 + Pd: no products of lower energy found
RhBr3 + BeBr2: no products of lower energy found
ZrTe2 + IrTe2: no products of lower energy found
SrF2 + Ni: no products of lower energy found
GeBr4 + Au: no products of lower energy found
3 HfI4 + 4 Y -> 3 Hf + 4 YI3   -10.75 ± 0.4 eV


PmCl3 + HCl: no products of lower energy found
Ho2Se3 + La2Se3: no products of lower energy found


PmCl3 + CoCl2: no products of lower energy found
PuO2 + Na2O: no products of lower energy found


# Pm chlorides (±3 kJ/mol per atom of the compound)

- PmCl2: Cl per Pm 2.00, formation energy per Pm -703 kJ/mol, formation energy per Cl -352 kJ/mol
- PmCl3: Cl per Pm 3.00, formation energy per Pm -970 kJ/mol, formation energy per Cl -323 kJ/mol

2 PmCl2 + Cl2 → 2 PmCl3: -534 ± 15 kJ/mol, or -267 per Cl


# PmECu2 in Fm-3m (No. 225): E = Gd, Dy, Ho, Tm and Yb (±0.05 eV/atom)

- PmGdCu2: a 7.005 Å, energy of formation −0.180 eV/atom
- PmDyCu2: a 6.966 Å, energy of formation −0.202 eV/atom
- PmHoCu2: a 6.952 Å, energy of formation −0.206 eV/atom
- PmTmCu2: a 6.927 Å, energy of formation −0.212 eV/atom
- PmYbCu2: a 6.989 Å, energy of formation −0.154 eV/atom